## Crystal structures (calculated, ±0.05 eV per atom)

NI3O9
Space group P-1 (No. 2), 26 atoms in the conventional cell
Cell: a = 6.942 Å, b = 8.136 Å, c = 8.671 Å, α = 65.93 °, β = 76.04 °, γ = 71.54 °
I ×2 at 0.2560 0.2535 0.2252; neighbours 4 O at 1.79–2.34 Å, 1 I at 3.31 Å
I ×2 at 0.7609 0.7080 0.2635; neighbours 3 O at 1.79–1.83 Å
I ×2 at 0.6963 0.1868 0.3522; neighbours 3 O at 1.77–1.91 Å, 1 I at 3.31 Å
N ×2 at 0.1924 0.9242 0.0989; neighbours 1 O at 1.07 Å
O ×2 at 0.1847 0.0639 0.8135; neighbours 1 I at 1.83 Å
O ×2 at 0.5346 0.3104 0.1678; neighbours 2 I at 1.91–2.03 Å
O ×2 at 0.2704 0.7811 0.1216; neighbours 1 N at 1.07 Å
O ×2 at 0.9378 0.2133 0.2227; neighbours 2 I at 1.80–2.34 Å
O ×2 at 0.2403 0.2268 0.4427; neighbours 1 I at 1.79 Å
O ×2 at 0.6492 0.9896 0.7365; neighbours 1 I at 1.79 Å
O ×2 at 0.3458 0.2715 0.9150; neighbours 1 I at 1.80 Å
O ×2 at 0.9825 0.4242 0.7700; neighbours 1 I at 1.79 Å
O ×2 at 0.3603 0.6335 0.5663; neighbours 1 I at 1.77 Å
Volume 210.3 Å³ per formula unit, formation energy -1.66 eV per formula unit

---

Mg14VAl
Space group Amm2 (No. 38), 32 atoms in the conventional cell
Cell: a = 10.150 Å, b = 6.209 Å, c = 10.877 Å
Mg ×2 at 0.0000 0.5000 0.6666; neighbours 12 Mg at 3.10–3.20 Å
Mg ×2 at 0.0000 0.0000 0.6668; neighbours 12 Mg at 3.10–3.19 Å
Mg ×4 at 0.5000 0.7487 0.4148; neighbours 8 Mg at 3.05–3.12 Å, 2 V at 3.10–3.16 Å, 2 Al at 3.11–3.15 Å
Mg ×4 at 0.0000 0.7496 0.4182; neighbours 12 Mg at 3.10–3.21 Å
Mg ×8 at 0.2611 0.7527 0.5852; neighbours 1 V at 3.01 Å, 1 Al at 3.02 Å, 10 Mg at 3.05–3.21 Å
Mg ×4 at 0.2521 0.0000 0.3320; neighbours 1 Al at 3.09 Å, 11 Mg at 3.09–3.15 Å
Mg ×4 at 0.2543 0.5000 0.3302; neighbours 1 V at 3.06 Å, 11 Mg at 3.07–3.19 Å
Al ×2 at 0.5000 0.5000 0.6675; neighbours 10 Mg at 3.02–3.15 Å, 2 V at 3.10 Å
V ×2 at 0.5000 0.0000 0.6679; neighbours 10 Mg at 3.01–3.16 Å, 2 Al at 3.10 Å
Volume 342.8 Å³ per formula unit, formation energy 1.14 eV per formula unit